# Polymorphs of Li3VO4 (calculated, machine-learned potential, ±5 kJ/mol)

a) Pmn2_1, 83.3 Å³ per formula unit, relative energy 0.0 kJ/mol; a = 6.272 Å, b = 5.406 Å, c = 4.913 Å
   Li (0.747, 0.168, 0.010): 4 O at 1.94–1.97 Å
   Li (0.000, 0.667, 0.011): 4 O at 1.97 Å
   V (0.500, 0.670, 0.001): 4 O at 1.71 Å
   O (0.725, 0.820, 0.111): 1 V at 1.72 Å, 3 Li at 1.95–1.97 Å
   O (0.500, 0.673, 0.653): 1 V at 1.71 Å, 3 Li at 1.94–1.97 Å
   O (0.000, 0.632, 0.609): 1 V at 1.71 Å, 3 Li at 1.96–1.98 Å

b) Pnma, 85.3 Å³ per formula unit, relative energy 3.5 kJ/mol; a = 10.785 Å, b = 6.282 Å, c = 5.035 Å
   Li (0.833, 0.496, 0.189): 4 O at 1.93–2.00 Å
   Li (0.579, 0.250, 0.306): 4 O at 1.93–2.02 Å
   V (0.586, 0.750, 0.183): 4 O at 1.71 Å
   O (0.564, 0.250, 0.706): 1 V at 1.71 Å, 3 Li at 1.95–2.02 Å
   O (0.914, 0.250, 0.342): 1 V at 1.72 Å, 3 Li at 1.93 Å
   O (0.162, 0.973, 0.207): 1 V at 1.71 Å, 3 Li at 1.94–2.00 Å